## Relaxed crystal structure (computed, from a machine-learned potential, ±3 kJ/mol per atom)

### As2Te3
Space group C2/m (No. 12), 20 atoms in the conventional cell
Cell: a = 14.311 Å, b = 3.980 Å, c = 9.862 Å, β = 94.83 °
Te ×4 at 0.0291 0.0000 0.7850
Te ×4 at 0.2776 0.5000 0.8387
Te ×4 at 0.3744 0.0000 0.5350
As ×4 at 0.1125 0.5000 0.9399
As ×4 at 0.2036 0.0000 0.6417
Volume 139.9 Å³ per formula unit, formation energy -4 kJ/mol